Crystal structures (computed, ±0.05 eV/atom)

### C11N4
Space group P-42m (No. 111), 15 atoms in the conventional cell
Cell: a = 3.521 Å, c = 6.945 Å
C ×4 at 0.5000 0.0000 0.7569; neighbours 2 N at 1.50 Å, 2 C at 1.53 Å
C ×1 at 0.0000 0.0000 0.5000; neighbours 4 C at 1.55 Å
C ×1 at 0.5000 0.5000 0.5000; neighbours 4 C at 1.51 Å
C ×4 at 0.7446 0.7446 0.6284; neighbours 4 C at 1.51–1.55 Å
C ×1 at 0.0000 0.0000 0.0000; neighbours 4 N at 1.46 Å
N ×4 at 0.7628 0.7628 0.1241; neighbours 3 C at 1.46–1.50 Å
Volume 86.1 Å³ per formula unit, formation energy 0.334 eV/atom

### CCl2F2
Space group Fdd2 (No. 43), 40 atoms in the conventional cell
Cell: a = 10.107 Å, b = 14.927 Å, c = 5.073 Å
C ×8 at 0.0000 0.0000 0.9988; neighbours 2 F at 1.33 Å, 2 Cl at 1.75 Å
Cl ×16 at 0.8677 0.9623 0.8056; neighbours 1 C at 1.75 Å
F ×16 at 0.9585 0.5662 0.6542; neighbours 1 C at 1.33 Å
Volume 95.7 Å³ per formula unit, formation energy -1.101 eV/atom

Crystal structures (±1.2 kcal/mol per atom)

### Li4Co2MnO7
Space group P-1 (No. 2), 28 atoms in the conventional cell
Cell: a = 4.870 Å, b = 6.341 Å, c = 7.532 Å, α = 86.50 °, β = 77.10 °, γ = 83.29 °
Li ×2 at 0.7023 0.0848 0.5609; neighbours 6 O at 2.01–2.25 Å
Li ×2 at 0.4342 0.6274 0.1673; neighbours 6 O at 1.97–2.30 Å
Li ×1 at 0.0000 0.5000 0.0000; neighbours 6 O at 1.98–2.12 Å
Li ×2 at 0.8460 0.7641 0.3074; neighbours 6 O at 1.92–2.24 Å
Li ×1 at 0.5000 0.5000 0.5000; neighbours 6 O at 2.03 Å
Mn ×2 at 0.7882 0.9258 0.9241; neighbours 6 O at 1.87–1.94 Å
Co ×2 at 0.9301 0.6414 0.6407; neighbours 6 O at 1.89–1.96 Å
Co ×2 at 0.6414 0.2150 0.2161; neighbours 6 O at 1.87–1.98 Å
O ×2 at 0.0371 0.9144 0.6955; neighbours 1 Mn at 1.87 Å, 2 Co at 1.91–1.96 Å, 3 Li at 2.06–2.25 Å
O ×2 at 0.7632 0.4760 0.2491; neighbours 2 Co at 1.87–1.92 Å, 4 Li at 1.97–2.04 Å
O ×2 at 0.6114 0.7840 0.5572; neighbours 2 Co at 1.87–1.91 Å, 4 Li at 1.97–2.04 Å
O ×2 at 0.3250 0.3367 0.1176; neighbours 1 Mn at 1.88 Å, 2 Co at 1.92–1.96 Å, 3 Li at 2.06–2.22 Å
O ×2 at 0.1590 0.6301 0.4032; neighbours 2 Co at 1.89 Å, 4 Li at 1.92–2.06 Å
O ×2 at 0.9013 0.1929 0.9744; neighbours 2 Mn at 1.90–1.92 Å, 1 Co at 1.97 Å, 3 Li at 2.09–2.30 Å
O ×2 at 0.4688 0.0605 0.8384; neighbours 2 Mn at 1.91–1.94 Å, 1 Co at 1.98 Å, 3 Li at 2.08–2.24 Å
Volume 112.5 Å³ per formula unit, formation energy −613 kcal/mol

### LuNiGe2
Space group Cmcm (No. 63), 16 atoms in the conventional cell
Cell: a = 3.924 Å, b = 17.045 Å, c = 4.000 Å
Lu ×4 at 0.5000 0.6064 0.2500; neighbours 10 Ge at 3.01–3.19 Å, 5 Ni at 3.03–3.75 Å, 6 Lu at 3.92–4.14 Å
Ni ×4 at 0.5000 0.8264 0.2500; neighbours 5 Ge at 2.26–2.38 Å, 5 Lu at 3.03–3.75 Å
Ge ×4 at 0.5000 0.9587 0.2500; neighbours 1 Ni at 2.26 Å, 2 Ge at 2.45 Å, 6 Lu at 3.01–3.19 Å
Ge ×4 at 0.0000 0.7488 0.2500; neighbours 4 Ni at 2.37 Å, 4 Ge at 2.80 Å, 4 Lu at 3.12–3.18 Å
Volume 66.9 Å³ per formula unit, formation energy −63 kcal/mol

### VSb3P6O24
Space group R3 (No. 146), 102 atoms in the conventional cell
Cell: a = 8.264 Å, c = 22.085 Å
V ×3 at 0.3333 0.6667 0.5208; neighbours 6 O at 1.99 Å
Sb ×3 at 0.6667 0.3333 0.4815; neighbours 6 O at 1.94 Å
Sb ×3 at 0.0000 0.0000 0.3580; neighbours 6 O at 1.93 Å
Sb ×3 at 0.0000 0.0000 0.6429; neighbours 6 O at 1.93 Å
P ×9 at 0.3308 0.9501 0.4185; neighbours 4 O at 1.49–1.55 Å
P ×9 at 0.9511 0.6204 0.5826; neighbours 4 O at 1.49–1.55 Å
O ×9 at 0.6787 0.1450 0.6431; neighbours 1 P at 1.54 Å, 1 Sb at 1.93 Å
O ×9 at 0.5299 0.1144 0.4309; neighbours 1 P at 1.55 Å, 1 Sb at 1.94 Å
O ×9 at 0.2046 0.0361 0.4093; neighbours 1 P at 1.54 Å, 1 Sb at 1.93 Å
O ×9 at 0.2518 0.8059 0.4669; neighbours 1 P at 1.49 Å, 1 V at 1.99 Å
O ×9 at 0.8000 0.5540 0.5324; neighbours 1 P at 1.55 Å, 1 Sb at 1.95 Å
O ×9 at 0.1022 0.5776 0.5696; neighbours 1 P at 1.49 Å, 1 V at 1.99 Å
O ×9 at 0.0248 0.8306 0.5884; neighbours 1 P at 1.53 Å, 1 Sb at 1.93 Å
O ×9 at 0.5219 0.6497 0.3572; neighbours 1 P at 1.54 Å, 1 Sb at 1.94 Å
Volume 435.4 Å³ per formula unit, formation energy −1748 kcal/mol
Same arrangement of atoms: Sn3WP6O24, Fe3WP6O24, Co3WP6O24, CoNb3P6O24